Crystal structures (calculated, from a machine-learned potential, ±0.7 kcal/mol per atom)

KAlSi3O8
Space group P-1 (No. 2), 26 atoms in the conventional cell
Cell: a = 7.121 Å, b = 7.803 Å, c = 7.854 Å, α = 113.87 °, β = 103.81 °, γ = 103.77 °
K ×2 at 0.8669 0.7182 0.7130; neighbours 10 O at 2.67–3.34 Å
Al ×2 at 0.6554 0.1742 0.4105; neighbours 4 O at 1.74 Å
Si ×2 at 0.6579 0.4116 0.1748; neighbours 4 O at 1.59–1.62 Å
Si ×2 at 0.7751 0.8011 0.1668; neighbours 4 O at 1.58–1.63 Å
Si ×2 at 0.7793 0.1810 0.8079; neighbours 4 O at 1.60–1.64 Å
O ×2 at 0.9901 0.8311 0.1262; neighbours 2 Si at 1.62–1.64 Å, 2 K at 2.84–3.01 Å
O ×2 at 0.5936 0.6855 0.9431; neighbours 2 Si at 1.62 Å, 1 K at 2.99 Å
O ×2 at 0.6137 0.9535 0.6976; neighbours 1 Si at 1.60 Å, 1 Al at 1.74 Å, 1 K at 2.88 Å
O ×2 at 0.7800 0.0174 0.3055; neighbours 1 Si at 1.58 Å, 1 Al at 1.74 Å, 1 K at 2.92 Å
O ×2 at 0.7687 0.3166 0.0237; neighbours 2 Si at 1.61–1.63 Å, 1 K at 3.05 Å
O ×2 at 0.7419 0.6551 0.2652; neighbours 2 Si at 1.62 Å, 1 K at 3.21 Å
O ×2 at 0.7557 0.2861 0.6712; neighbours 1 Si at 1.60 Å, 1 Al at 1.74 Å, 1 K at 3.13 Å
O ×2 at 0.7170 0.3757 0.3626; neighbours 1 Si at 1.59 Å, 1 Al at 1.74 Å, 2 K at 2.67–3.34 Å
Volume 179.5 Å³ per formula unit, formation energy -959 kcal/mol

MoN2Cl6
Space group Fm-3m (No. 225), 36 atoms in the conventional cell
Cell: a = 9.565 Å
Mo ×4 at 0.0000 0.0000 0.5000; neighbours 6 Cl at 2.28 Å
N ×8 at 0.2500 0.7500 0.2500
Cl ×24 at 0.7387 0.0000 0.0000; neighbours 1 Mo at 2.28 Å
Volume 218.8 Å³ per formula unit, formation energy 104 kcal/mol
Same arrangement of atoms: TeN2Br6, TeN2Cl6, ReN2Br6

CsPrP4O12
Space group P2_1/c (No. 14), 72 atoms in the conventional cell
Cell: a = 10.443 Å, b = 9.043 Å, c = 12.981 Å, β = 124.22 °
Cs ×4 at 0.2734 0.4350 0.9583; neighbours 14 O at 3.06–3.97 Å
Pr ×4 at 0.8173 0.2735 0.3183; neighbours 8 O at 2.39–2.50 Å
P ×4 at 0.3022 0.6018 0.4757; neighbours 4 O at 1.48–1.60 Å
P ×4 at 0.5302 0.9708 0.7831; neighbours 4 O at 1.48–1.60 Å
P ×4 at 0.1176 0.4046 0.2603; neighbours 4 O at 1.48–1.60 Å
P ×4 at 0.1770 0.3244 0.6366; neighbours 4 O at 1.48–1.61 Å
O ×4 at 0.4577 0.5406 0.5982; neighbours 2 P at 1.60 Å
O ×4 at 0.9890 0.3189 0.2485; neighbours 1 P at 1.48 Å, 1 Pr at 2.46 Å, 2 Cs at 3.38–3.52 Å
O ×4 at 0.8687 0.9628 0.8311; neighbours 1 P at 1.48 Å, 1 Pr at 2.43 Å, 1 Cs at 3.18 Å
O ×4 at 0.3418 0.1574 0.1556; neighbours 2 P at 1.60 Å, 1 Cs at 3.36 Å
O ×4 at 0.0781 0.9649 0.6784; neighbours 1 P at 1.48 Å, 1 Pr at 2.41 Å, 1 Cs at 3.06 Å
O ×4 at 0.2383 0.4481 0.4022; neighbours 2 P at 1.59 Å, 1 Cs at 3.52 Å
O ×4 at 0.1993 0.6549 0.5127; neighbours 1 P at 1.48 Å, 1 Pr at 2.39 Å, 1 Cs at 3.93 Å
O ×4 at 0.6598 0.2052 0.0922; neighbours 1 P at 1.48 Å, 1 Pr at 2.50 Å, 2 Cs at 3.47–3.97 Å
O ×4 at 0.4256 0.9191 0.2770; neighbours 1 P at 1.49 Å, 1 Pr at 2.48 Å, 2 Cs at 3.09–3.74 Å
O ×4 at 0.2260 0.2938 0.2451; neighbours 2 P at 1.60 Å, 1 Cs at 3.26 Å
O ×4 at 0.6250 0.4029 0.7969; neighbours 1 P at 1.48 Å, 1 Pr at 2.45 Å, 1 Cs at 3.10 Å
O ×4 at 0.9260 0.7466 0.4866; neighbours 1 P at 1.48 Å, 1 Pr at 2.45 Å, 1 Cs at 3.07 Å
Volume 253.4 Å³ per formula unit, formation energy -1157 kcal/mol

Sr2ErReO6
Space group Fm-3m (No. 225), 40 atoms in the conventional cell
Cell: a = 8.217 Å
Sr ×8 at 0.2500 0.2500 0.2500; neighbours 12 O at 2.91 Å
Er ×4 at 0.5000 0.5000 0.5000; neighbours 6 O at 2.16 Å
Re ×4 at 0.0000 0.0000 0.0000; neighbours 6 O at 1.95 Å
O ×24 at 0.5000 0.2632 0.0000; neighbours 1 Re at 1.95 Å, 1 Er at 2.16 Å, 4 Sr at 2.91 Å
Volume 138.7 Å³ per formula unit, formation energy -665 kcal/mol
Same arrangement of atoms: K2AgAuF6, Cs2NaSbBr6, Cs2TlAuI6, Sr2EuWO6